Relaxed crystal structure (calculated, ±0.03 eV per atom)

Li5FeS4
Space group Pbca (No. 61), 80 atoms in the conventional cell
Cell: a = 6.305 Å, b = 19.101 Å, c = 11.259 Å
Li ×8 at 0.9692 0.4356 0.4553; neighbours 4 S at 2.36–2.59 Å
Li ×8 at 0.3679 0.7545 0.4155; neighbours 4 S at 2.53–2.64 Å
Li ×8 at 0.4008 0.5054 0.3397; neighbours 4 S at 2.44–2.60 Å
Li ×8 at 0.6287 0.3422 0.3436; neighbours 4 S at 2.40–2.60 Å
Li ×8 at 0.4839 0.1441 0.2862; neighbours 5 S at 2.44–2.89 Å
Fe ×8 at 0.8507 0.1254 0.4564; neighbours 4 S at 2.25 Å
S ×8 at 0.2050 0.1242 0.4365; neighbours 1 Fe at 2.25 Å, 6 Li at 2.36–2.89 Å
S ×8 at 0.7967 0.5328 0.3636; neighbours 1 Fe at 2.25 Å, 5 Li at 2.39–2.68 Å
S ×8 at 0.7523 0.2240 0.3626; neighbours 1 Fe at 2.25 Å, 5 Li at 2.40–2.70 Å
S ×8 at 0.2557 0.3782 0.3507; neighbours 1 Fe at 2.25 Å, 5 Li at 2.42–2.60 Å
Volume 169.5 Å³ per formula unit, formation energy −12.23 eV per formula unit

* * *

Relaxed crystal structures (±3 kJ/mol per atom)

### LiFeS2
Space group Pmmn (No. 59), 8 atoms in the conventional cell, origin choice 2
Cell: a = 3.499 Å, b = 4.971 Å, c = 7.315 Å
Li ×2 at 0.7500 0.2500 0.1207; neighbours 6 S at 2.49–2.68 Å
Fe ×2 at 0.2500 0.7500 0.3586; neighbours 6 S at 2.37–2.50 Å
S ×2 at 0.2500 0.2500 0.3974; neighbours 4 Fe at 2.50 Å, 2 Li at 2.68 Å
S ×2 at 0.7500 0.7500 0.1405; neighbours 2 Fe at 2.37 Å, 4 Li at 2.49–2.59 Å
Volume 63.6 Å³ per formula unit, formation energy -320 kJ/mol

### Li2FeS2
Space group P3m1 (No. 156), 5 atoms in the conventional cell
Cell: a = 3.909 Å, c = 6.182 Å
Li ×1 at 0.0000 0.0000 0.3395; neighbours 4 S at 2.33–2.54 Å
Li ×1 at 0.6667 0.3333 0.0417; neighbours 6 S at 2.58–2.89 Å
Fe ×1 at 0.3333 0.6667 0.6255; neighbours 4 S at 2.36–2.38 Å
S ×1 at 0.0000 0.0000 0.7495; neighbours 3 Fe at 2.38 Å, 4 Li at 2.54–2.89 Å
S ×1 at 0.3333 0.6667 0.2438; neighbours 6 Li at 2.33–2.58 Å, 1 Fe at 2.36 Å
Volume 81.8 Å³ per formula unit, formation energy -519 kJ/mol

### Li2FeS2
Space group P2_1/c (No. 14), 20 atoms in the conventional cell
Cell: a = 6.570 Å, b = 6.339 Å, c = 8.208 Å, β = 91.31 °
Li ×4 at 0.3849 0.3548 0.2606; neighbours 4 S at 2.39–2.55 Å
Li ×4 at 0.0283 0.0109 0.1751; neighbours 4 S at 2.41–2.63 Å
Fe ×4 at 0.1492 0.6177 0.0024; neighbours 4 S at 2.32–2.40 Å, 1 Fe at 2.46 Å
S ×4 at 0.2722 0.7339 0.2584; neighbours 2 Fe at 2.35–2.37 Å, 4 Li at 2.39–2.51 Å
S ×4 at 0.1951 0.2554 0.9973; neighbours 2 Fe at 2.32–2.40 Å, 4 Li at 2.41–2.63 Å
Volume 85.4 Å³ per formula unit, formation energy -508 kJ/mol